# Isostructural CeZ3, Z = Pm, Tb, Dy, Er and Tm, I4/mmm (No. 139) (calculated, from a machine-learned potential, ±0.05 eV per atom)

compound: CePm3, CeTb3, CeDy3, CeEr3, CeTm3
a (Å): 5.068, 5.034, 5.000, 4.984, 4.975
c (Å): 10.146, 10.006, 9.958, 9.907, 9.869
volume per formula unit (Å³): 130.3, 126.8, 124.5, 123.0, 122.1
formation energy from the elements (eV per formula unit): 0.15, 0.16, 0.16, 0.18, 0.18


# Isostructural R3Dy, R = Ca, Sr and Ba, P6_3/mmc (No. 194) (±0.05 eV/atom)

compound,a (Å),c (Å),volume per formula unit (Å³),formation energy from the elements (eV/atom)
Ca3Dy,7.636,6.239,157.5,0.164
Sr3Dy,8.126,6.587,188.3,0.225
Ba3Dy,8.340,6.710,202.1,0.239


# Isostructural T3Dy, T = Pr, Nd, Pm, Sm, Eu, Ho, Er, Tm, Yb and Lu, P6_3/mmc (No. 194)

| compound | a (Å) | c (Å) | volume per formula unit (Å³) | energy of formation (eV/atom) |
| --- | --- | --- | --- | --- |
| Pr3Dy | 7.253 | 5.833 | 132.9 | 0.023 |
| Nd3Dy | 7.227 | 5.789 | 130.9 | 0.015 |
| Pm3Dy | 7.187 | 5.769 | 129.0 | 0.014 |
| Sm3Dy | 7.173 | 5.745 | 128.0 | 0.007 |
| Eu3Dy | 7.768 | 6.268 | 163.8 | 0.130 |
| Ho3Dy | 7.069 | 5.612 | 121.4 | -0.001 |
| Er3Dy | 7.055 | 5.596 | 120.6 | -0.003 |
| Tm3Dy | 7.036 | 5.587 | 119.8 | -0.002 |
| Yb3Dy | 7.352 | 5.966 | 139.7 | 0.080 |
| Lu3Dy | 7.041 | 5.547 | 119.1 | 0.006 |


# Isostructural T3Dy, T = La, Pr, Sm, Tb and Ho, I4/mmm (No. 139)

- La3Dy: a 5.209 Å, c 10.425 Å, volume per formula unit 141.4 Å³, shortest distance from T 3.68 Å, formation energy from the elements 0.032 eV/atom
- Pr3Dy: a 5.078 Å, c 10.155 Å, volume per formula unit 130.9 Å³, shortest distance from T 3.59 Å, formation energy from the elements 0.021 eV/atom
- Sm3Dy: a 5.024 Å, c 10.022 Å, volume per formula unit 126.5 Å³, shortest distance from T 3.55 Å, formation energy from the elements 0.015 eV/atom
- Tb3Dy: a 4.979 Å, c 9.956 Å, volume per formula unit 123.4 Å³, shortest distance from T 3.52 Å, formation energy from the elements 0.021 eV/atom
- Ho3Dy: a 4.937 Å, c 9.875 Å, volume per formula unit 120.4 Å³, shortest distance from T 3.49 Å, formation energy from the elements 0.026 eV/atom


# Isostructural G3Er, G = La, Pm, Tb and Ho, I4/mmm (No. 139) (±0.05 eV per atom)

compound	a (Å)	c (Å)	volume per formula unit (Å³)	shortest distance from G (Å)	formation energy from the elements (eV per formula unit)
La3Er	5.195	10.448	141.0	3.67	0.13
Pm3Er	5.026	10.042	126.8	3.55	0.08
Tb3Er	4.971	9.948	122.9	3.51	0.10
Ho3Er	4.930	9.857	119.8	3.49	0.11


# Isostructural M3Ho, M = Pr, Nd, Pm, Sm, Eu, Er, Tm, Yb and Lu, P6_3/mmc (No. 194) (±1.2 kcal/mol per atom)

compound,a (Å),c (Å),volume per formula unit (Å³),shortest distance from M (Å),formation energy from the elements (kcal/mol)
Pr3Ho,7.252,5.822,132.6,3.57,2
Nd3Ho,7.227,5.780,130.7,3.55,2
Pm3Ho,7.188,5.757,128.8,3.54,1
Sm3Ho,7.170,5.737,127.7,3.53,1
Eu3Ho,7.749,6.253,162.6,3.79,12
Er3Ho,7.050,5.590,120.3,3.46,0
Tm3Ho,7.032,5.579,119.5,3.45,0
Yb3Ho,7.339,5.958,138.9,3.61,7
Lu3Ho,7.038,5.536,118.7,3.43,1